# Isostructural A2NBr, A = Ca, Sr and Ba, R-3m (No. 166) (computed, machine-learned potential, ±3 kJ/mol per atom)

| compound | a (Å) | c (Å) | volume per formula unit (Å³) | formation energy (kJ/mol) |
| --- | --- | --- | --- | --- |
| Ca2NBr | 3.697 | 20.451 | 80.7 | −612 |
| Sr2NBr | 3.913 | 21.761 | 96.2 | −578 |
| Ba2NBr | 4.119 | 23.390 | 114.6 | −553 |

---

# Isostructural Ba2TNbO6, T = Pr, Nd, Sm and Tb, Pn-3 (No. 201)

compound,a (Å),volume per formula unit (Å³),T–O distance (Å),energy of formation (kJ/mol)
Ba2PrNbO6,8.562,156.9,2.32,-3224
Ba2NdNbO6,8.540,155.7,2.31,-3237
Ba2SmNbO6,8.499,153.5,2.28,-3258
Ba2TbNbO6,8.448,150.7,2.24,-3295

---

# Isostructural Ba2P7L, L = Cl, Br and I, P2_1/m (No. 11) (±0.7 kcal/mol per atom)

compound,a (Å),b (Å),c (Å),β (°),volume per formula unit (Å³),L–Ba distance (Å),formation energy (kcal/mol)
Ba2P7Cl,6.302,6.760,11.643,95.3,246.9,3.12,-222
Ba2P7Br,6.272,6.806,11.803,95.8,250.6,3.31,-212
Ba2P7I,6.327,6.867,11.983,96.0,258.9,3.45,-198

---

# Isostructural J2Pb, J = Ca, Sr and Ba, Pnma (No. 62) (±1.2 kcal/mol per atom)

compound	a (Å)	b (Å)	c (Å)	volume per formula unit (Å³)	J–Pb distance (Å)	formation energy from the elements (kcal/mol)
Ca2Pb	7.996	5.030	9.567	96.2	3.15	-45
Sr2Pb	8.400	5.348	10.089	113.3	3.32	-47
Ba2Pb	8.590	5.659	10.613	129.0	3.47	-48

---

# Isostructural Ba2PrMO6, M = Hf, Ta, W and Ir, Fm-3m (No. 225) (±0.7 kcal/mol per atom)

- Ba2PrHfO6: a 8.553 Å, volume per formula unit 156.4 Å³, formation energy from the elements -799 kcal/mol
- Ba2PrTaO6: a 8.585 Å, volume per formula unit 158.2 Å³, formation energy from the elements -790 kcal/mol
- Ba2PrWO6: a 8.527 Å, volume per formula unit 155.0 Å³, formation energy from the elements -703 kcal/mol
- Ba2PrIrO6: a 8.381 Å, volume per formula unit 147.2 Å³, formation energy from the elements -596 kcal/mol

---

# Isostructural Ba2PrJO6, J = Ti, Zr and Hf, Fm-3m (No. 225) (±0.03 eV/atom)

compound   a (Å)  volume per formula unit (Å³)  J–O distance (Å)  formation energy (eV/atom)
Ba2PrTiO6  8.343  145.2                         1.97              -3.331
Ba2PrZrO6  8.573  157.5                         2.09              -3.435
Ba2PrHfO6  8.553  156.4                         2.08              -3.465